# Relaxed crystal structures (computed, ±1.2 kcal/mol per atom)

### RbCaBr3
Space group Cm (No. 8), 10 atoms in the conventional cell
Cell: a = 7.958 Å, b = 7.959 Å, c = 5.627 Å, β = 90.00 °
Rb ×2 at 0.4966 0.5000 0.9970
Ca ×2 at 0.9993 0.5000 0.4865
Br ×4 at 0.2489 0.7504 0.4835
Br ×2 at 0.0015 0.5000 0.9861
Volume 178.2 Å³ per formula unit, formation energy -254 kcal/mol

### CuNd3SiS7
Space group P6_3 (No. 173), 24 atoms in the conventional cell
Cell: a = 10.069 Å, c = 5.691 Å
Nd ×6 at 0.8753 0.6428 0.2470
Cu ×2 at 0.0000 0.0000 0.7217
Si ×2 at 0.3333 0.6667 0.3329
S ×6 at 0.1109 0.5875 0.4769
S ×6 at 0.0880 0.2543 0.2344
S ×2 at 0.3333 0.6667 0.9655
Volume 249.8 Å³ per formula unit, formation energy -510 kcal/mol
Same arrangement of atoms: CuLa3SnSe7, CuGd3GeS7, CuY3SiS7, AgCe3GeS7

### MgMo2H4Cl4O6
Space group P1 (No. 1), 17 atoms in the conventional cell
Cell: a = 3.769 Å, b = 7.037 Å, c = 9.263 Å, α = 91.40 °, β = 90.49 °, γ = 90.06 °
Mg ×1 at 0.2623 0.5118 0.1400
Mo ×1 at 0.2288 0.1943 0.5211
Mo ×1 at 0.7535 0.7178 0.9684
H ×1 at 0.3657 0.5923 0.5689
H ×1 at 0.0148 0.5846 0.4849
H ×1 at 0.8543 0.0951 0.9161
H ×1 at 0.8649 0.0761 0.0847
Cl ×1 at 0.2364 0.2416 0.7753
Cl ×1 at 0.2343 0.2142 0.2481
Cl ×1 at 0.7462 0.7447 0.7209
Cl ×1 at 0.7518 0.7506 0.2457
O ×1 at 0.2416 0.5219 0.4921
O ×1 at 0.7572 0.0240 0.9965
O ×1 at 0.2292 0.9583 0.5066
O ×1 at 0.7583 0.4768 0.0295
O ×1 at 0.7297 0.2438 0.5198
O ×1 at 0.2545 0.7200 0.9742
Volume 245.6 Å³ per formula unit, formation energy -578 kcal/mol

### NiH24C4P2O14
Space group P2_1/c (No. 14), 90 atoms in the conventional cell
Cell: a = 12.422 Å, b = 7.078 Å, c = 9.589 Å, β = 111.35 °
Ni ×2 at 0.0000 0.0000 0.0000
P ×4 at 0.7372 0.4836 0.9655
H ×4 at 0.6415 0.2675 0.2129
H ×4 at 0.4959 0.2705 0.6978
H ×4 at 0.8040 0.6096 0.5402
H ×4 at 0.1088 0.3001 0.1500
H ×4 at 0.0294 0.2779 0.7339
H ×4 at 0.1257 0.6716 0.7456
H ×4 at 0.4062 0.6579 0.6408
H ×4 at 0.5638 0.8739 0.5654
H ×4 at 0.6947 0.6177 0.2262
H ×4 at 0.9070 0.1724 0.3750
H ×4 at 0.1878 0.6148 0.4427
H ×4 at 0.3614 0.1613 0.8560
C ×4 at 0.5853 0.2653 0.7742
C ×4 at 0.3518 0.1906 0.3785
O ×4 at 0.2853 0.3163 0.9738
O ×4 at 0.2384 0.8343 0.4166
O ×4 at 0.8532 0.5004 0.5493
O ×4 at 0.1749 0.0141 0.6043
O ×4 at 0.0718 0.1863 0.1703
O ×4 at 0.9387 0.2148 0.8437
O ×4 at 0.3880 0.9483 0.6575
Volume 392.6 Å³ per formula unit, formation energy -1079 kcal/mol

### CeYPd6
Space group P4/mmm (No. 123), 8 atoms in the conventional cell
Cell: a = 4.077 Å, c = 8.142 Å
Ce ×1 at 0.5000 0.5000 0.0000
Y ×1 at 0.5000 0.5000 0.5000
Pd ×1 at 0.0000 0.0000 0.0000
Pd ×1 at 0.0000 0.0000 0.5000
Pd ×4 at 0.0000 0.5000 0.2499
Volume 135.3 Å³ per formula unit, formation energy -171 kcal/mol
Same arrangement of atoms: CeScPd6, CeYIn6, PrYSn6, LaCePd6

### BaVSeS2
Space group Cm (No. 8), 20 atoms in the conventional cell
Cell: a = 11.525 Å, b = 6.919 Å, c = 5.695 Å, β = 90.07 °
Ba ×2 at 0.1619 0.5000 0.5082
Ba ×2 at 0.8397 0.5000 0.0000
V ×2 at 0.5264 0.5000 0.7232
V ×2 at 0.4679 0.5000 0.2351
Se ×4 at 0.0869 0.2487 0.0157
S ×2 at 0.3283 0.5000 0.9882
S ×4 at 0.9162 0.7623 0.5136
S ×2 at 0.6709 0.5000 0.4869
Volume 113.5 Å³ per formula unit, formation energy -176 kcal/mol

### Pr3Rh4Pb13
Space group Pm-3n (No. 223), 40 atoms in the conventional cell
Cell: a = 9.901 Å
Pr ×6 at 0.0000 0.5000 0.7500
Rh ×8 at 0.7500 0.2500 0.7500
Pb ×2 at 0.5000 0.5000 0.5000
Pb ×24 at 0.8081 0.3458 0.5000
Volume 485.2 Å³ per formula unit, formation energy -203 kcal/mol
Same arrangement of atoms: Ce3Rh4Pb13, Th3Os4Sn13, Gd3Co4Sn13, Ce3Rh4Sn13

### Nd2CuSb3
Space group Cm (No. 8), 12 atoms in the conventional cell
Cell: a = 7.750 Å, b = 4.285 Å, c = 10.677 Å, β = 109.81 °
Nd ×2 at 0.8353 0.5000 0.8175
Nd ×2 at 0.8520 0.0000 0.1808
Cu ×2 at 0.0138 0.0000 0.4860
Sb ×2 at 0.6273 0.0000 0.3790
Sb ×2 at 0.0771 0.5000 0.6357
Sb ×2 at 0.5956 0.5000 0.0011
Volume 166.8 Å³ per formula unit, formation energy -109 kcal/mol

* * *

# Relaxed crystal structures (±5 kJ/mol per atom)

### ScPt2Cd
Space group Fm-3m (No. 225), 16 atoms in the conventional cell
Cell: a = 6.467 Å
Sc ×4 at 0.0000 0.0000 0.0000
Cd ×4 at 0.5000 0.0000 0.0000
Pt ×8 at 0.2500 0.7500 0.2500
Volume 67.6 Å³ per formula unit, formation energy -323 kJ/mol
Same arrangement of atoms: TaTc2Ga, NaAg2In, Li2PdTl, MnRh2Zn

### Mg2MoSbO6
Space group P2_1/m (No. 11), 20 atoms in the conventional cell
Cell: a = 5.236 Å, b = 7.627 Å, c = 5.357 Å, β = 90.52 °
Mg ×2 at 0.4938 0.2500 0.0534
Mg ×2 at 0.9887 0.2500 0.5335
Sb ×2 at 0.0000 0.5000 0.0000
Mo ×2 at 0.5000 0.5000 0.5000
O ×4 at 0.6859 0.5692 0.1661
O ×4 at 0.8417 0.9304 0.6863
O ×2 at 0.1343 0.7500 0.0800
O ×2 at 0.6306 0.2500 0.4089
Volume 107.0 Å³ per formula unit, formation energy -2097 kJ/mol

### CsZn4B3O9
Space group P2/c (No. 13), 34 atoms in the conventional cell
Cell: a = 6.837 Å, b = 5.007 Å, c = 12.912 Å, β = 92.45 °
Cs ×2 at 0.5000 0.2634 0.2500
Zn ×4 at 0.7118 0.1667 0.5613
Zn ×4 at 0.0127 0.3524 0.3737
B ×2 at 0.0000 0.8480 0.2500
B ×4 at 0.3071 0.3455 0.5424
O ×4 at 0.2245 0.2029 0.4594
O ×2 at 0.0000 0.1245 0.2500
O ×4 at 0.7695 0.3982 0.4426
O ×4 at 0.0936 0.7104 0.3296
O ×4 at 0.4542 0.2482 0.6033
Volume 220.8 Å³ per formula unit, formation energy -3774 kJ/mol

### Hg5CrS2O5
Space group P-1 (No. 2), 26 atoms in the conventional cell
Cell: a = 6.930 Å, b = 8.151 Å, c = 9.342 Å, α = 83.64 °, β = 80.29 °, γ = 70.04 °
Cr ×2 at 0.4106 0.6271 0.7035
Hg ×2 at 0.8577 0.4361 0.9153
Hg ×2 at 0.6244 0.7198 0.0274
Hg ×1 at 0.0000 0.0000 0.0000
Hg ×1 at 0.0000 0.5000 0.5000
Hg ×2 at 0.1957 0.8239 0.3497
Hg ×2 at 0.6691 0.8912 0.3461
S ×2 at 0.4162 0.9553 0.1871
S ×2 at 0.9013 0.8032 0.5223
O ×2 at 0.2572 0.5148 0.6944
O ×2 at 0.6568 0.4886 0.6949
O ×2 at 0.3461 0.7223 0.8607
O ×2 at 0.0256 0.1827 0.8447
O ×2 at 0.3931 0.7815 0.5691
Volume 244.0 Å³ per formula unit, formation energy -973 kJ/mol